Crystal structures (calculated, from a machine-learned potential, ±0.05 eV/atom)

### PrNi12B6
Space group Cmc2_1 (No. 36), 76 atoms in the conventional cell
Cell: a = 9.532 Å, b = 7.364 Å, c = 11.000 Å
Pr ×4 at 0.5000 0.1671 0.5008; neighbours 8 B at 3.03–3.57 Å, 18 Ni at 3.05–3.35 Å
Ni ×4 at 0.5000 0.4330 0.0833; neighbours 3 B at 2.09–2.17 Å, 9 Ni at 2.48–2.60 Å, 1 Pr at 3.08 Å
Ni ×4 at 0.5000 0.2222 0.9009; neighbours 3 B at 2.00–2.06 Å, 9 Ni at 2.48–2.63 Å, 1 Pr at 3.07 Å
Ni ×8 at 0.3681 0.3265 0.2650; neighbours 4 B at 1.99–2.08 Å, 8 Ni at 2.46–2.61 Å, 1 Pr at 3.11 Å
Ni ×8 at 0.1326 0.4875 0.2454; neighbours 3 B at 2.02–2.10 Å, 8 Ni at 2.44–2.67 Å, 2 Pr at 3.18–3.35 Å
Ni ×8 at 0.6920 0.5350 0.4323; neighbours 4 B at 2.02–2.09 Å, 7 Ni at 2.46–2.67 Å, 2 Pr at 3.18–3.35 Å
Ni ×8 at 0.3175 0.1873 0.0629; neighbours 4 B at 2.02–2.11 Å, 7 Ni at 2.48–2.53 Å, 2 Pr at 3.21–3.28 Å
Ni ×8 at 0.6322 0.6578 0.2246; neighbours 3 B at 2.06–2.14 Å, 9 Ni at 2.44–2.61 Å, 1 Pr at 3.05 Å
B ×4 at 0.5000 0.1640 0.1639; neighbours 7 Ni at 2.02–2.17 Å, 1 Pr at 3.03 Å
B ×4 at 0.5000 0.5125 0.3416; neighbours 7 Ni at 2.04–2.09 Å, 1 Pr at 3.09 Å
B ×8 at 0.2845 0.4596 0.1145; neighbours 7 Ni at 2.02–2.11 Å, 1 Pr at 3.13 Å
B ×8 at 0.2067 0.3069 0.3785; neighbours 7 Ni at 1.99–2.14 Å, 2 Pr at 3.27–3.57 Å
Volume 193.0 Å³ per formula unit, formation energy -0.377 eV/atom

---

### CaH4NClO5
Space group Pbca (No. 61), 96 atoms in the conventional cell
Cell: a = 6.582 Å, b = 19.525 Å, c = 8.944 Å
Ca ×8 at 0.0493 0.6546 0.4468; neighbours 7 O at 2.31–2.63 Å, 1 Cl at 2.72 Å
H ×8 at 0.2476 0.5950 0.7148; neighbours 1 O at 0.97 Å
H ×8 at 0.4041 0.5886 0.5862; neighbours 1 O at 0.97 Å
H ×8 at 0.1507 0.5547 0.1987; neighbours 1 O at 0.97 Å
H ×8 at 0.1554 0.5160 0.3501; neighbours 1 O at 0.97 Å
N ×8 at 0.3985 0.7378 0.3479; neighbours 3 O at 1.23–1.26 Å
Cl ×8 at 0.7245 0.5810 0.5447; neighbours 1 Ca at 2.72 Å
O ×8 at 0.3154 0.7481 0.4727; neighbours 1 N at 1.26 Å, 2 Ca at 2.54 Å
O ×8 at 0.5230 0.7790 0.2984; neighbours 1 N at 1.23 Å, 1 Ca at 2.63 Å
O ×8 at 0.3501 0.6844 0.2773; neighbours 1 N at 1.26 Å, 2 Ca at 2.47–2.56 Å
O ×8 at 0.2604 0.5951 0.6067; neighbours 2 H at 0.97 Å, 1 Ca at 2.31 Å
O ×8 at 0.1000 0.5560 0.3003; neighbours 2 H at 0.97 Å, 1 Ca at 2.35 Å
Volume 143.7 Å³ per formula unit, formation energy -1.340 eV/atom

---

### Cs2KBiCl6
Space group Fm-3m (No. 225), 40 atoms in the conventional cell
Cell: a = 11.165 Å
Cs ×8 at 0.7500 0.7500 0.7500; neighbours 12 Cl at 3.95 Å
K ×4 at 0.5000 0.5000 0.5000; neighbours 6 Cl at 2.91 Å
Bi ×4 at 0.5000 0.0000 0.5000; neighbours 6 Cl at 2.67 Å
Cl ×24 at 0.7394 0.0000 0.5000; neighbours 1 Bi at 2.67 Å, 1 K at 2.91 Å, 4 Cs at 3.95 Å
Volume 348.0 Å³ per formula unit, formation energy -1.818 eV/atom

---

### NaNiPrEuO6
Space group P-4n2 (No. 118), 20 atoms in the conventional cell
Cell: a = 5.120 Å, c = 9.447 Å
Na ×2 at 0.0000 0.0000 0.0000; neighbours 6 O at 2.15–2.56 Å
Pr ×2 at 0.5000 0.0000 0.2500; neighbours 8 O at 2.41–2.57 Å
Eu ×2 at 0.0000 0.5000 0.2500; neighbours 8 O at 2.54–2.57 Å
Ni ×2 at 0.0000 0.0000 0.5000; neighbours 6 O at 2.05–2.16 Å
O ×4 at 0.0000 0.0000 0.2710; neighbours 1 Ni at 2.16 Å, 1 Na at 2.56 Å, 2 Pr at 2.57 Å, 2 Eu at 2.57 Å
O ×8 at 0.4046 0.1106 0.0072; neighbours 1 O at 1.50 Å, 1 Ni at 2.05 Å, 1 Na at 2.15 Å, 1 Pr at 2.41 Å, 1 Eu at 2.54 Å
Volume 123.8 Å³ per formula unit, formation energy -2.025 eV/atom

---

### Mn2SbN3
Space group Cmc2_1 (No. 36), 24 atoms in the conventional cell
Cell: a = 9.937 Å, b = 5.472 Å, c = 5.434 Å
Mn ×8 at 0.7087 0.7527 0.0108; neighbours 5 N at 1.95–2.14 Å, 1 Sb at 2.94 Å
Sb ×4 at 0.0000 0.6991 0.0839; neighbours 2 N at 2.09 Å, 2 Mn at 2.94 Å
N ×8 at 0.7393 0.5002 0.2579; neighbours 4 Mn at 1.95–2.00 Å
N ×4 at 0.5000 0.1651 0.4668; neighbours 2 Sb at 2.09 Å, 2 Mn at 2.14 Å
Volume 73.9 Å³ per formula unit, formation energy 0.111 eV/atom

---

### NaFeMo2O8
Space group C2/c (No. 15), 48 atoms in the conventional cell
Cell: a = 9.861 Å, b = 5.233 Å, c = 13.519 Å, β = 91.04 °
Na ×4 at 0.0000 0.0749 0.7500; neighbours 6 O at 2.35–2.66 Å
Fe ×4 at 0.5000 0.5000 0.0000; neighbours 6 O at 1.97–2.01 Å
Mo ×8 at 0.8215 0.4624 0.3811; neighbours 4 O at 1.72–1.80 Å
O ×8 at 0.6043 0.8181 0.5356; neighbours 1 Mo at 1.76 Å, 1 Fe at 2.01 Å
O ×8 at 0.8500 0.1045 0.5853; neighbours 1 Mo at 1.79 Å, 1 Fe at 1.97 Å, 1 Na at 2.66 Å
O ×8 at 0.5789 0.3253 0.6185; neighbours 1 Mo at 1.80 Å, 1 Fe at 1.99 Å, 1 Na at 2.35 Å
O ×8 at 0.6730 0.8993 0.7340; neighbours 1 Mo at 1.72 Å, 1 Na at 2.42 Å
Volume 174.4 Å³ per formula unit, formation energy -1.973 eV/atom

---

### TiCuB
Space group F-43m (No. 216), 12 atoms in the conventional cell
Cell: a = 5.218 Å
Ti ×4 at 0.2500 0.2500 0.7500; neighbours 4 B at 2.26 Å, 6 Cu at 2.61 Å, 12 Ti at 3.69 Å
Cu ×4 at 0.2500 0.7500 0.7500; neighbours 4 B at 2.26 Å, 6 Ti at 2.61 Å
B ×4 at 0.5000 0.5000 0.5000; neighbours 4 Cu at 2.26 Å, 4 Ti at 2.26 Å
Volume 35.5 Å³ per formula unit, formation energy -0.179 eV/atom

---

### ZrTiPd
Space group Amm2 (No. 38), 24 atoms in the conventional cell
Cell: a = 8.519 Å, b = 5.422 Å, c = 9.269 Å
Zr ×4 at 0.1874 0.0000 0.6758; neighbours 7 Pd at 2.95–3.31 Å, 5 Ti at 3.02–3.16 Å, 4 Zr at 3.19–3.28 Å
Zr ×4 at 0.3060 0.0000 0.3417; neighbours 5 Pd at 2.97–3.16 Å, 7 Ti at 3.14–3.18 Å, 4 Zr at 3.26–3.31 Å
Ti ×2 at 0.0000 0.0000 0.1496; neighbours 6 Pd at 2.56–2.72 Å, 6 Zr at 3.16 Å
Ti ×4 at 0.5000 0.7564 0.5916; neighbours 4 Ti at 2.57–2.80 Å, 2 Pd at 2.64 Å, 6 Zr at 3.07–3.17 Å
Ti ×2 at 0.5000 0.0000 0.8296; neighbours 4 Ti at 2.57–2.80 Å, 2 Pd at 2.64 Å, 6 Zr at 3.02–3.18 Å
Pd ×4 at 0.2549 0.0000 0.0036; neighbours 4 Ti at 2.56–2.64 Å, 2 Pd at 2.76 Å, 6 Zr at 3.09–3.20 Å
Pd ×4 at 0.0000 0.2438 0.3979; neighbours 4 Pd at 2.64–2.78 Å, 2 Ti at 2.65–2.72 Å, 6 Zr at 2.95–3.31 Å
Volume 53.5 Å³ per formula unit, formation energy -0.425 eV/atom